Crystal structures (computed, ±0.05 eV per atom)

### Mg6YNi
Space group Amm2 (No. 38), 16 atoms in the conventional cell
Cell: a = 4.793 Å, b = 6.131 Å, c = 11.839 Å
Y ×2 at 0.5000 0.5000 0.2989; neighbours 2 Ni at 3.02 Å, 14 Mg at 3.07–4.11 Å
Mg ×4 at 0.5000 0.2538 0.0736; neighbours 7 Mg at 2.88–3.16 Å, 2 Ni at 2.95 Å, 2 Y at 3.07–3.60 Å
Mg ×2 at 0.5000 0.0000 0.3466; neighbours 8 Mg at 3.04–3.08 Å, 2 Y at 3.12 Å
Mg ×4 at 0.0000 0.7513 0.4384; neighbours 1 Ni at 2.86 Å, 8 Mg at 2.88–3.34 Å, 2 Y at 3.29 Å
Mg ×2 at 0.0000 0.0000 0.1878; neighbours 10 Mg at 3.05–3.34 Å, 2 Ni at 3.11 Å, 4 Y at 4.11 Å
Ni ×2 at 0.0000 0.5000 0.1431; neighbours 8 Mg at 2.86–3.11 Å, 2 Y at 3.02 Å
Volume 174.0 Å³ per formula unit, formation energy 0.21 eV per formula unit

### CsAg3Tb2Se5
Space group Cmcm (No. 63), 44 atoms in the conventional cell
Cell: a = 4.264 Å, b = 15.380 Å, c = 17.330 Å
Cs ×4 at 0.5000 0.4389 0.2500; neighbours 8 Se at 3.56–3.72 Å
Tb ×8 at 0.5000 0.3076 0.9048; neighbours 6 Se at 2.84–2.91 Å
Ag ×4 at 0.5000 0.1560 0.2500; neighbours 4 Se at 2.61–2.68 Å
Ag ×8 at 0.5000 0.0829 0.9584; neighbours 4 Se at 2.66–2.74 Å
Se ×8 at 0.5000 0.0680 0.3838; neighbours 3 Ag at 2.66–2.74 Å, 2 Tb at 2.89 Å, 2 Cs at 3.72 Å
Se ×4 at 0.0000 0.2536 0.2500; neighbours 2 Ag at 2.61 Å, 2 Tb at 2.84 Å, 2 Cs at 3.56 Å
Se ×8 at 0.5000 0.3184 0.4297; neighbours 2 Ag at 2.66 Å, 3 Tb at 2.87–2.91 Å, 1 Cs at 3.62 Å
Volume 284.1 Å³ per formula unit, formation energy −14.56 eV per formula unit

### Ba7Ge6
Space group Pnma (No. 62), 52 atoms in the conventional cell
Cell: a = 8.050 Å, b = 24.559 Å, c = 8.968 Å
Ba ×8 at 0.0321 0.1616 0.3153; neighbours 6 Ge at 3.33–3.50 Å, 10 Ba at 3.93–4.72 Å
Ba ×8 at 0.1300 0.6384 0.1835; neighbours 7 Ge at 3.47–3.94 Å, 10 Ba at 3.96–4.72 Å
Ba ×8 at 0.3444 0.0189 0.3221; neighbours 7 Ge at 3.36–3.75 Å, 10 Ba at 4.01–4.82 Å
Ba ×4 at 0.2940 0.7500 0.4666; neighbours 6 Ge at 3.24–4.15 Å, 8 Ba at 3.93–4.08 Å
Ge ×8 at 0.0048 0.5508 0.4662; neighbours 2 Ge at 2.57–2.60 Å, 7 Ba at 3.36–3.94 Å
Ge ×8 at 0.2088 0.0952 0.0237; neighbours 1 Ge at 2.60 Å, 8 Ba at 3.36–3.84 Å
Ge ×4 at 0.1755 0.7500 0.9167; neighbours 1 Ge at 2.49 Å, 8 Ba at 3.24–4.15 Å
Ge ×4 at 0.3941 0.7500 0.1139; neighbours 1 Ge at 2.49 Å, 8 Ba at 3.26–3.80 Å
Volume 443.3 Å³ per formula unit, formation energy −8.36 eV per formula unit

### MgV2O5
Space group Cmcm (No. 63), 32 atoms in the conventional cell
Cell: a = 3.684 Å, b = 9.936 Å, c = 10.982 Å
Mg ×4 at 0.5000 0.3857 0.7500; neighbours 6 O at 2.02–2.24 Å
V ×8 at 0.0000 0.2011 0.5969; neighbours 5 O at 1.62–1.96 Å
O ×4 at 0.5000 0.1969 0.2500; neighbours 2 V at 1.96 Å, 2 Mg at 2.02 Å
O ×8 at 0.0000 0.2361 0.0788; neighbours 3 V at 1.95 Å, 1 Mg at 2.24 Å
O ×8 at 0.0000 0.0415 0.6276; neighbours 1 V at 1.62 Å, 1 Mg at 2.05 Å
Volume 100.5 Å³ per formula unit, formation energy −21.42 eV per formula unit

### SrAu
Space group P2_1/m (No. 11), 40 atoms in the conventional cell
Cell: a = 6.138 Å, b = 4.673 Å, c = 40.104 Å, β = 94.23 °
Sr ×2 at 0.5559 0.2500 0.0863; neighbours 7 Au at 3.24–3.29 Å, 10 Sr at 4.01–4.67 Å
Sr ×2 at 0.8382 0.2500 0.1861; neighbours 7 Au at 3.24–3.30 Å, 10 Sr at 4.01–4.67 Å
Sr ×2 at 0.6550 0.2500 0.2862; neighbours 7 Au at 3.24–3.28 Å, 10 Sr at 3.96–4.67 Å
Sr ×2 at 0.4599 0.2500 0.3861; neighbours 7 Au at 3.24–3.30 Å, 10 Sr at 4.01–4.67 Å
Sr ×2 at 0.7384 0.2500 0.4862; neighbours 7 Au at 3.24–3.28 Å, 10 Sr at 3.96–4.67 Å
Sr ×2 at 0.0271 0.2500 0.5861; neighbours 7 Au at 3.24–3.30 Å, 10 Sr at 4.01–4.67 Å
Sr ×2 at 0.8422 0.2500 0.6862; neighbours 7 Au at 3.24–3.28 Å, 10 Sr at 3.96–4.67 Å
Sr ×2 at 0.6479 0.2500 0.7863; neighbours 7 Au at 3.24–3.29 Å, 10 Sr at 4.01–4.67 Å
Sr ×2 at 0.9299 0.2500 0.8861; neighbours 7 Au at 3.24–3.30 Å, 10 Sr at 4.01–4.67 Å
Sr ×2 at 0.7482 0.2500 0.9862; neighbours 7 Au at 3.24–3.28 Å, 10 Sr at 3.97–4.67 Å
Au ×2 at 0.0422 0.2500 0.0577; neighbours 2 Au at 2.93 Å, 7 Sr at 3.24–3.28 Å
Au ×2 at 0.3241 0.2500 0.1577; neighbours 2 Au at 2.92 Å, 7 Sr at 3.24–3.29 Å
Au ×2 at 0.1415 0.2500 0.2576; neighbours 2 Au at 2.92 Å, 7 Sr at 3.24–3.30 Å
Au ×2 at 0.9470 0.2500 0.3577; neighbours 2 Au at 2.92 Å, 7 Sr at 3.24–3.28 Å
Au ×2 at 0.2250 0.2500 0.4576; neighbours 2 Au at 2.93 Å, 7 Sr at 3.24–3.30 Å
Au ×2 at 0.5135 0.2500 0.5578; neighbours 2 Au at 2.93 Å, 7 Sr at 3.24–3.27 Å
Au ×2 at 0.3287 0.2500 0.6576; neighbours 2 Au at 2.92 Å, 7 Sr at 3.24–3.30 Å
Au ×2 at 0.1344 0.2500 0.7577; neighbours 2 Au at 2.92 Å, 7 Sr at 3.24–3.28 Å
Au ×2 at 0.4156 0.2500 0.8577; neighbours 2 Au at 2.92 Å, 7 Sr at 3.24–3.29 Å
Au ×2 at 0.2341 0.2500 0.9576; neighbours 2 Au at 2.93 Å, 7 Sr at 3.24–3.30 Å
Volume 57.4 Å³ per formula unit, formation energy −1.34 eV per formula unit

### NaErTl2
Space group Fm-3m (No. 225), 16 atoms in the conventional cell
Cell: a = 7.393 Å
Na ×4 at 0.5000 0.0000 0.5000; neighbours 8 Tl at 3.20 Å, 6 Er at 3.70 Å
Er ×4 at 0.5000 0.5000 0.5000; neighbours 8 Tl at 3.20 Å, 6 Na at 3.70 Å
Tl ×8 at 0.7500 0.2500 0.7500; neighbours 4 Er at 3.20 Å, 4 Na at 3.20 Å
Volume 101.0 Å³ per formula unit, formation energy −1.24 eV per formula unit